# Relaxed crystal structures (calculated, machine-learned potential, ±0.03 eV/atom)

MgCrO4
Space group C2/m (No. 12), 48 atoms in the conventional cell
Cell: a = 9.925 Å, b = 9.120 Å, c = 6.735 Å, β = 103.81 °
Mg ×4 at 0.5000 0.3237 0.5000; neighbours 6 O at 2.07–2.12 Å
Mg ×4 at 0.2018 0.0000 0.8595; neighbours 6 O at 2.03–2.10 Å
Cr ×4 at 0.5000 0.2442 0.0000; neighbours 4 O at 1.62–1.68 Å
Cr ×4 at 0.7235 0.0000 0.5902; neighbours 4 O at 1.62–1.75 Å
O ×4 at 0.1427 0.0000 0.5384; neighbours 1 Cr at 1.75 Å, 3 Mg at 2.10–2.12 Å
O ×4 at 0.7856 0.0000 0.8355; neighbours 1 Cr at 1.62 Å, 1 Mg at 2.03 Å
O ×8 at 0.3664 0.1459 0.8947; neighbours 1 Cr at 1.62 Å, 1 Mg at 2.08 Å
O ×8 at 0.5441 0.6554 0.8155; neighbours 1 Cr at 1.68 Å, 2 Mg at 2.07 Å
O ×8 at 0.6351 0.8514 0.5230; neighbours 1 Cr at 1.62 Å, 1 Mg at 2.07 Å
Volume 74.0 Å³ per formula unit, formation energy -2.189 eV/atom

MgCr2O4
Space group Fd-3m (No. 227), 56 atoms in the conventional cell, origin choice 2
Cell: a = 8.315 Å
Mg ×8 at 0.3750 0.3750 0.8750; neighbours 4 O at 1.96 Å
Cr ×16 at 0.7500 0.7500 0.5000; neighbours 6 O at 1.99 Å
O ×32 at 0.9888 0.7612 0.4888; neighbours 1 Mg at 1.96 Å, 3 Cr at 1.99 Å
Volume 71.8 Å³ per formula unit, formation energy -2.627 eV/atom

Mg2Cr3O8
Space group P-1 (No. 2), 13 atoms in the conventional cell
Cell: a = 4.870 Å, b = 5.662 Å, c = 5.763 Å, α = 112.35 °, β = 91.35 °, γ = 113.04 °
Mg ×2 at 0.3174 0.5688 0.3240; neighbours 5 O at 1.99–2.12 Å
Cr ×1 at 0.5000 0.0000 0.0000; neighbours 6 O at 1.83–1.96 Å
Cr ×2 at 0.9983 0.0222 0.7457; neighbours 6 O at 1.76–2.06 Å
O ×2 at 0.9550 0.2203 0.5869; neighbours 2 Cr at 1.76–1.97 Å, 1 Mg at 2.06 Å
O ×2 at 0.9390 0.2197 0.0860; neighbours 3 Cr at 1.94–2.06 Å, 1 Mg at 2.04 Å
O ×2 at 0.5760 0.7965 0.1547; neighbours 2 Cr at 1.83–1.87 Å, 1 Mg at 1.99 Å
O ×2 at 0.5848 0.7671 0.6851; neighbours 2 Cr at 1.89–1.96 Å, 2 Mg at 2.06–2.12 Å
Volume 132.4 Å³ per formula unit, formation energy -2.336 eV/atom

MgCr2O7
Space group P1 (No. 1), 20 atoms in the conventional cell
Cell: a = 6.645 Å, b = 6.681 Å, c = 6.699 Å, α = 87.10 °, β = 83.28 °, γ = 72.45 °
Mg ×1 at 0.3369 0.0066 0.8225; neighbours 6 O at 2.04–2.12 Å
Mg ×1 at 0.6805 0.9938 0.4556; neighbours 6 O at 2.02–2.12 Å
Cr ×1 at 0.8368 0.9374 0.9297; neighbours 4 O at 1.61–1.71 Å
Cr ×1 at 0.1844 0.0626 0.3405; neighbours 4 O at 1.61–1.71 Å
Cr ×1 at 0.7606 0.4575 0.3279; neighbours 4 O at 1.58–1.83 Å
Cr ×1 at 0.2199 0.5438 0.7984; neighbours 4 O at 1.58–1.82 Å
O ×1 at 0.1542 0.5350 0.5803; neighbours 1 Cr at 1.58 Å
O ×1 at 0.6631 0.4865 0.1202; neighbours 1 Cr at 1.58 Å
O ×1 at 0.3116 0.9536 0.1345; neighbours 1 Cr at 1.61 Å, 1 Mg at 2.10 Å
O ×1 at 0.6623 0.9574 0.7643; neighbours 1 Cr at 1.67 Å, 2 Mg at 2.06–2.08 Å
O ×1 at 0.3174 0.3070 0.8883; neighbours 1 Cr at 1.63 Å, 1 Mg at 2.04 Å
O ×1 at 0.7284 0.6827 0.4294; neighbours 1 Cr at 1.63 Å, 1 Mg at 2.02 Å
O ×1 at 0.3546 0.0546 0.5100; neighbours 1 Cr at 1.68 Å, 2 Mg at 2.07–2.10 Å
O ×1 at 0.7137 0.0194 0.1453; neighbours 1 Cr at 1.61 Å, 1 Mg at 2.07 Å
O ×1 at 0.3747 0.6920 0.7981; neighbours 1 Cr at 1.63 Å, 1 Mg at 2.05 Å
O ×1 at 0.6598 0.3046 0.4793; neighbours 1 Cr at 1.63 Å, 1 Mg at 2.05 Å
O ×1 at 0.9823 0.6800 0.9602; neighbours 2 Cr at 1.71–1.82 Å
O ×1 at 0.0428 0.3141 0.2846; neighbours 2 Cr at 1.71–1.83 Å
O ×1 at 0.0035 0.0646 0.8511; neighbours 1 Cr at 1.62 Å, 1 Mg at 2.12 Å
O ×1 at 0.0125 0.9468 0.4299; neighbours 1 Cr at 1.61 Å, 1 Mg at 2.12 Å
Volume 140.8 Å³ per formula unit, formation energy -1.905 eV/atom

MgCr2O6
Space group P1 (No. 1), 9 atoms in the conventional cell
Cell: a = 5.085 Å, b = 5.099 Å, c = 5.576 Å, α = 63.09 °, β = 88.76 °, γ = 84.43 °
Mg ×1 at 0.8748 0.3327 0.8340; neighbours 6 O at 2.03–2.24 Å
Cr ×1 at 0.2422 0.7385 0.8154; neighbours 4 O at 1.61–1.83 Å
Cr ×1 at 0.7502 0.6117 0.1920; neighbours 4 O at 1.62–1.83 Å
O ×1 at 0.1852 0.0594 0.8123; neighbours 1 Cr at 1.63 Å, 1 Mg at 2.04 Å
O ×1 at 0.7359 0.9576 0.1231; neighbours 1 Cr at 1.62 Å, 1 Mg at 2.04 Å
O ×1 at 0.0615 0.4830 0.0925; neighbours 2 Cr at 1.81–1.83 Å, 1 Mg at 2.18 Å
O ×1 at 0.5828 0.5807 0.9224; neighbours 2 Cr at 1.82 Å, 1 Mg at 2.05 Å
O ×1 at 0.6924 0.3720 0.4974; neighbours 1 Cr at 1.63 Å, 1 Mg at 2.03 Å
O ×1 at 0.1252 0.6895 0.5733; neighbours 1 Cr at 1.61 Å, 1 Mg at 2.24 Å
Volume 128.3 Å³ per formula unit, formation energy -1.946 eV/atom

MgCr2O4
Space group Cmcm (No. 63), 28 atoms in the conventional cell
Cell: a = 2.846 Å, b = 9.447 Å, c = 9.643 Å
Mg ×4 at 0.5000 0.3875 0.7500; neighbours 6 O at 2.01–2.23 Å
Cr ×8 at 0.0000 0.3675 0.0713; neighbours 6 O at 1.94–2.02 Å
O ×8 at 0.5000 0.2290 0.3860; neighbours 3 Cr at 1.98–2.01 Å, 2 Mg at 2.23 Å
O ×4 at 0.0000 0.4617 0.2500; neighbours 2 Cr at 1.94 Å, 2 Mg at 2.01 Å
O ×4 at 0.0000 0.0000 0.0000; neighbours 4 Cr at 2.02 Å
Volume 64.8 Å³ per formula unit, formation energy -2.530 eV/atom


# Relaxed crystal structure

MgCr4O8
Space group R-3m (No. 166), 39 atoms in the conventional cell
Cell: a = 5.809 Å, c = 13.982 Å
Mg ×3 at 0.3333 0.6667 0.6667
Cr ×3 at 0.0000 0.0000 0.5000
Cr ×9 at 0.5000 0.5000 0.0000
O ×18 at 0.6920 0.8460 0.5905
O ×6 at 0.3333 0.6667 0.4000
Volume 136.3 Å³ per formula unit, formation energy -2.202 eV/atom